Crystal structures (computed, machine-learned potential, ±0.05 eV/atom)

### Sm2TeO2
Space group I4/mmm (No. 139), 10 atoms in the conventional cell
Cell: a = 3.961 Å, c = 12.544 Å
Sm ×4; neighbours 4 O at 2.29 Å, 4 Te at 3.44 Å
Te ×2; neighbours 8 Sm at 3.44 Å
O ×4; neighbours 4 Sm at 2.29 Å
Volume 98.4 Å³ per formula unit, formation energy -3.237 eV/atom

---

### Pr3InN
Space group Pm-3m (No. 221), 5 atoms in the conventional cell
Cell: a = 4.984 Å
Pr ×3; neighbours 2 N at 2.49 Å, 4 In at 3.52 Å, 8 Pr at 3.52 Å
In ×1; neighbours 12 Pr at 3.52 Å
N ×1; neighbours 6 Pr at 2.49 Å
Volume 123.8 Å³ per formula unit, formation energy -0.990 eV/atom